## Crystal structures (calculated, ±0.05 eV/atom)

### RbInO3
Space group P4/mmm (No. 123), 5 atoms in the conventional cell
Cell: a = 4.398 Å, c = 4.134 Å
Rb ×1 at 0.5000 0.5000 0.0000; neighbours 12 O at 3.02–3.11 Å
In ×1 at 0.0000 0.0000 0.5000; neighbours 6 O at 2.07–2.20 Å
O ×1 at 0.0000 0.0000 0.0000; neighbours 2 In at 2.07 Å, 4 Rb at 3.11 Å
O ×2 at 0.0000 0.5000 0.5000; neighbours 2 In at 2.20 Å, 4 Rb at 3.02 Å
Volume 80.0 Å³ per formula unit, formation energy -0.966 eV/atom

### Li5NCl2
Space group R-3m (No. 166), 24 atoms in the conventional cell
Cell: a = 3.607 Å, c = 28.409 Å
Li ×3 at 0.6667 0.3333 0.8333; neighbours 6 Cl at 2.54 Å
Li ×6 at 0.0000 0.0000 0.9329; neighbours 1 N at 1.91 Å, 3 Cl at 2.49 Å
Li ×6 at 0.0000 0.0000 0.6741; neighbours 3 N at 2.09 Å
N ×3 at 0.3333 0.6667 0.6667; neighbours 8 Li at 1.91–2.09 Å
Cl ×6 at 0.3333 0.6667 0.8846; neighbours 6 Li at 2.49–2.54 Å
Volume 106.7 Å³ per formula unit, formation energy -1.292 eV/atom

### VH12C6NO4
Space group P2_1 (No. 4), 48 atoms in the conventional cell
Cell: a = 6.973 Å, b = 7.346 Å, c = 7.886 Å, β = 94.04 °
V ×2 at 0.7997 0.8154 0.2433; neighbours 4 O at 1.61–1.80 Å, 1 N at 2.31 Å
H ×2 at 0.2767 0.6015 0.3369; neighbours 1 C at 1.09 Å
H ×2 at 0.1753 0.5858 0.1250; neighbours 1 C at 1.09 Å
H ×2 at 0.0524 0.3210 0.2731; neighbours 1 C at 1.09 Å
H ×2 at 0.0052 0.4581 0.4499; neighbours 1 C at 1.09 Å
H ×2 at 0.6336 0.5821 0.8422; neighbours 1 C at 1.09 Å
H ×2 at 0.4915 0.5627 0.0173; neighbours 1 C at 1.09 Å
H ×2 at 0.9142 0.4646 0.0005; neighbours 1 C at 1.09 Å
H ×2 at 0.7270 0.3131 0.0452; neighbours 1 C at 1.09 Å
H ×2 at 0.5171 0.5651 0.5512; neighbours 1 C at 1.09 Å
H ×2 at 0.7708 0.5639 0.5841; neighbours 1 C at 1.09 Å
H ×2 at 0.6910 0.3050 0.3986; neighbours 1 C at 1.09 Å
H ×2 at 0.5270 0.4372 0.2696; neighbours 1 C at 1.09 Å
C ×2 at 0.1421 0.6039 0.2575; neighbours 2 H at 1.09 Å, 1 O at 1.42 Å, 1 C at 1.52 Å
C ×2 at 0.0073 0.4565 0.3120; neighbours 2 H at 1.09 Å, 1 N at 1.46 Å, 1 C at 1.52 Å
C ×2 at 0.6370 0.5891 0.9805; neighbours 2 H at 1.09 Å, 1 O at 1.43 Å, 1 C at 1.51 Å
C ×2 at 0.7789 0.4529 0.0608; neighbours 2 H at 1.09 Å, 1 N at 1.46 Å, 1 C at 1.51 Å
C ×2 at 0.6508 0.5808 0.4884; neighbours 2 H at 1.09 Å, 1 O at 1.43 Å, 1 C at 1.52 Å
C ×2 at 0.6623 0.4413 0.3478; neighbours 2 H at 1.09 Å, 1 N at 1.47 Å, 1 C at 1.52 Å
N ×2 at 0.8136 0.5017 0.2404; neighbours 3 C at 1.46 Å, 1 V at 2.31 Å
O ×2 at 0.0553 0.7771 0.2756; neighbours 1 C at 1.42 Å, 1 V at 1.80 Å
O ×2 at 0.6930 0.7682 0.0329; neighbours 1 C at 1.43 Å, 1 V at 1.80 Å
O ×2 at 0.6580 0.7595 0.4189; neighbours 1 C at 1.43 Å, 1 V at 1.80 Å
O ×2 at 0.7938 0.0350 0.2457; neighbours 1 V at 1.61 Å
Volume 201.5 Å³ per formula unit, formation energy -0.528 eV/atom

* * *

## Crystal structure (±0.7 kcal/mol per atom)

### Mg6BSiO8
Space group P1 (No. 1), 16 atoms in the conventional cell
Cell: a = 4.153 Å, b = 4.229 Å, c = 9.255 Å, α = 91.51 °, β = 98.52 °, γ = 90.09 °
Mg ×1 at 0.9754 0.0053 0.4949; neighbours 5 O at 1.96–2.14 Å
Mg ×1 at 0.4805 0.5050 0.4973; neighbours 6 O at 1.98–2.40 Å
Mg ×1 at 0.8985 0.4909 0.2420; neighbours 5 O at 2.10–2.17 Å
Mg ×1 at 0.0683 0.5184 0.7490; neighbours 5 O at 1.99–2.18 Å
Mg ×1 at 0.3981 0.9883 0.2506; neighbours 5 O at 2.06–2.51 Å
Mg ×1 at 0.5493 0.0215 0.7407; neighbours 6 O at 1.97–2.20 Å
Si ×1 at 0.0494 0.0543 0.9864; neighbours 3 O at 1.71–1.90 Å
B ×1 at 0.6101 0.5705 0.9244; neighbours 3 O at 1.40–1.53 Å
O ×1 at 0.9006 0.9915 0.2806; neighbours 5 Mg at 1.96–2.15 Å
O ×1 at 0.0690 0.0306 0.7824; neighbours 1 Si at 1.90 Å, 4 Mg at 2.09–2.18 Å
O ×1 at 0.4107 0.4935 0.2812; neighbours 5 Mg at 1.98–2.15 Å
O ×1 at 0.5735 0.5052 0.7593; neighbours 1 B at 1.53 Å, 5 Mg at 2.05–2.40 Å
O ×1 at 0.8742 0.4141 0.0076; neighbours 1 B at 1.42 Å, 1 Si at 1.71 Å, 1 Mg at 2.17 Å
O ×1 at 0.9923 0.5082 0.5314; neighbours 5 Mg at 1.99–2.14 Å
O ×1 at 0.6649 0.8970 0.9468; neighbours 1 B at 1.40 Å, 1 Si at 1.71 Å, 1 Mg at 1.98 Å
O ×1 at 0.4852 0.0057 0.5254; neighbours 6 Mg at 1.97–2.51 Å
Volume 160.7 Å³ per formula unit, formation energy -951 kcal/mol